# Relaxed crystal structures (calculated, from a machine-learned potential, ±4 kJ/mol per atom)

### Li9Co5Mn2O16
Space group Cm (No. 8), 64 atoms in the conventional cell
Cell: a = 18.843 Å, b = 2.812 Å, c = 9.752 Å, β = 94.72 °
Li ×2 at 0.6292 0.0000 0.9385; neighbours 6 O at 1.94–2.14 Å
Li ×2 at 0.8711 0.0000 0.8020; neighbours 6 O at 1.90–2.20 Å
Li ×2 at 0.6328 0.5000 0.6698; neighbours 6 O at 1.88–2.35 Å
Li ×2 at 0.8624 0.5000 0.5638; neighbours 6 O at 1.98–2.29 Å
Li ×2 at 0.6318 0.0000 0.4415; neighbours 6 O at 1.90–2.22 Å
Li ×2 at 0.8716 0.0000 0.3189; neighbours 6 O at 1.91–2.19 Å
Li ×2 at 0.6308 0.5000 0.1979; neighbours 6 O at 1.99–2.20 Å
Li ×2 at 0.8714 0.5000 0.0692; neighbours 6 O at 1.97–2.16 Å
Li ×2 at 0.7476 0.0000 0.6159; neighbours 6 O at 1.96–2.11 Å
Mn ×2 at 0.5004 0.5000 0.0007; neighbours 6 O at 1.89–1.92 Å, 2 Mn at 2.81 Å
Mn ×2 at 0.7517 0.5000 0.8680; neighbours 6 O at 1.77–2.02 Å, 2 Mn at 2.81 Å
Co ×2 at 0.5000 0.0000 0.7492; neighbours 6 O at 1.88–1.96 Å
Co ×2 at 0.9997 0.0000 0.5002; neighbours 6 O at 1.91 Å
Co ×2 at 0.7495 0.5000 0.3790; neighbours 6 O at 1.85–1.98 Å
Co ×2 at 0.9997 0.5000 0.2515; neighbours 6 O at 1.88–1.96 Å
Co ×2 at 0.7500 0.0000 0.1263; neighbours 6 O at 1.89–1.93 Å
O ×2 at 0.5558 0.0000 0.0910; neighbours 2 Mn at 1.92 Å, 1 Co at 1.96 Å, 3 Li at 2.11–2.20 Å
O ×2 at 0.8055 0.0000 0.9684; neighbours 1 Co at 1.93 Å, 2 Mn at 1.95 Å, 3 Li at 2.07–2.12 Å
O ×2 at 0.5545 0.5000 0.8454; neighbours 1 Mn at 1.89 Å, 2 Co at 1.94 Å, 3 Li at 2.14–2.35 Å
O ×2 at 0.8100 0.5000 0.7344; neighbours 1 Mn at 1.77 Å, 5 Li at 1.90–2.11 Å
O ×2 at 0.5531 0.0000 0.5938; neighbours 3 Co at 1.88–1.92 Å, 3 Li at 2.14–2.18 Å
O ×2 at 0.8067 0.0000 0.4593; neighbours 2 Co at 1.90 Å, 4 Li at 1.91–1.98 Å
O ×2 at 0.5525 0.5000 0.3402; neighbours 3 Co at 1.89–1.92 Å, 3 Li at 2.11–2.22 Å
O ×2 at 0.8048 0.5000 0.2150; neighbours 3 Co at 1.91–1.98 Å, 3 Li at 1.97–2.09 Å
O ×2 at 0.6936 0.0000 0.7930; neighbours 2 Mn at 1.89 Å, 4 Li at 1.94–2.12 Å
O ×2 at 0.9467 0.0000 0.6594; neighbours 3 Co at 1.90 Å, 3 Li at 2.07–2.26 Å
O ×2 at 0.6894 0.5000 0.5192; neighbours 1 Co at 1.85 Å, 5 Li at 1.88–1.98 Å
O ×2 at 0.9465 0.5000 0.4067; neighbours 3 Co at 1.88–1.91 Å, 3 Li at 2.12–2.29 Å
O ×2 at 0.6956 0.0000 0.2802; neighbours 3 Co at 1.89–1.94 Å, 3 Li at 1.99–2.06 Å
O ×2 at 0.9448 0.0000 0.1556; neighbours 1 Mn at 1.91 Å, 2 Co at 1.94 Å, 3 Li at 2.10–2.19 Å
O ×2 at 0.6950 0.5000 0.0344; neighbours 2 Co at 1.92 Å, 1 Mn at 2.02 Å, 3 Li at 2.05–2.08 Å
O ×2 at 0.9453 0.5000 0.9117; neighbours 2 Mn at 1.91 Å, 1 Co at 1.96 Å, 3 Li at 2.16–2.20 Å
Volume 257.5 Å³ per formula unit, formation energy -5797 kJ/mol

### NpF3
Space group P6_3/mmc (No. 194), 8 atoms in the conventional cell
Cell: a = 4.110 Å, c = 7.241 Å
Np ×2 at 0.6667 0.3333 0.7500; neighbours 11 F at 2.37–2.67 Å
F ×4 at 0.6667 0.3333 0.4201; neighbours 4 Np at 2.39–2.67 Å
F ×2 at 0.0000 0.0000 0.2500; neighbours 3 Np at 2.37 Å
Volume 53.0 Å³ per formula unit, formation energy -1551 kJ/mol

# Relaxed crystal structures (±1.2 kcal/mol per atom)

### Sr4MgFe2Br2O6
Space group I4/mmm (No. 139), 30 atoms in the conventional cell
Cell: a = 4.016 Å, c = 30.636 Å
Sr ×4 at 0.5000 0.5000 0.3342; neighbours 4 O at 2.59 Å, 5 Br at 3.16–3.78 Å
Sr ×4 at 0.0000 0.0000 0.0534; neighbours 8 O at 2.59–2.70 Å
Mg ×2 at 0.0000 0.0000 0.5000; neighbours 4 O at 2.01 Å
Fe ×4 at 0.0000 0.0000 0.3896; neighbours 4 O at 2.01 Å, 1 Br at 3.08 Å
Br ×4 at 0.5000 0.5000 0.2109; neighbours 1 Fe at 3.08 Å, 5 Sr at 3.16–3.78 Å
O ×8 at 0.5000 0.0000 0.3879; neighbours 2 Fe at 2.01 Å, 4 Sr at 2.59–2.70 Å
O ×4 at 0.0000 0.5000 0.0000; neighbours 2 Mg at 2.01 Å, 4 Sr at 2.59 Å
Volume 247.0 Å³ per formula unit, formation energy -861 kcal/mol

---

### Ce2Pt2Cd
Space group P4/mbm (No. 127), 10 atoms in the conventional cell
Cell: a = 7.788 Å, c = 3.792 Å
Ce ×4 at 0.3296 0.1704 0.5000; neighbours 6 Pt at 2.89–3.03 Å, 4 Cd at 3.46 Å, 7 Ce at 3.75–4.09 Å
Cd ×2 at 0.0000 0.0000 0.0000; neighbours 4 Pt at 3.05 Å, 8 Ce at 3.46 Å
Pt ×4 at 0.8688 0.6312 0.0000; neighbours 1 Pt at 2.89 Å, 6 Ce at 2.89–3.03 Å, 2 Cd at 3.05 Å
Volume 115.0 Å³ per formula unit, formation energy -112 kcal/mol
Same arrangement of atoms: Nd2Pd2Pb, Pr2Au2Cd, U2Co2Ga, Nd2Pd2Cd

---

### Tm2Ru3Ga9
Space group Cmcm (No. 63), 56 atoms in the conventional cell
Cell: a = 12.708 Å, b = 7.467 Å, c = 9.574 Å
Tm ×8 at 0.1617 0.1633 0.2500; neighbours 11 Ga at 2.98–3.14 Å, 6 Ru at 3.38–3.48 Å, 3 Tm at 4.11–4.36 Å
Ga ×4 at 0.0000 0.8700 0.2500; neighbours 2 Ru at 2.58 Å, 6 Ga at 2.68–2.74 Å, 2 Tm at 3.00 Å
Ga ×16 at 0.8355 0.8268 0.4224; neighbours 3 Ru at 2.51–2.57 Å, 5 Ga at 2.68–2.98 Å, 3 Tm at 3.01–3.14 Å
Ga ×8 at 0.0000 0.6624 0.9379; neighbours 3 Ru at 2.59–2.62 Å, 5 Ga at 2.70–2.77 Å, 2 Tm at 3.03 Å
Ga ×8 at 0.8922 0.5520 0.2500; neighbours 2 Ru at 2.58 Å, 6 Ga at 2.73–2.77 Å, 2 Tm at 2.98–3.05 Å
Ru ×8 at 0.1766 0.5000 0.5000; neighbours 8 Ga at 2.51–2.62 Å, 4 Tm at 3.38–3.48 Å
Ru ×4 at 0.0000 0.0000 0.5000; neighbours 8 Ga at 2.57–2.59 Å, 4 Tm at 3.38 Å
Volume 227.1 Å³ per formula unit, formation energy -194 kcal/mol